## Relaxed crystal structures (calculated, ±0.03 eV/atom)

### KSbCl6
Space group C2/c (No. 15), 32 atoms in the conventional cell
Cell: a = 11.776 Å, b = 6.196 Å, c = 11.738 Å, β = 100.32 °
K ×4; neighbours 12 Cl at 3.40–3.70 Å
Sb ×4; neighbours 6 Cl at 2.37 Å
Cl ×8; neighbours 1 Sb at 2.37 Å, 2 K at 3.40–3.70 Å
Cl ×8; neighbours 1 Sb at 2.37 Å, 2 K at 3.41–3.59 Å
Cl ×8; neighbours 1 Sb at 2.37 Å, 2 K at 3.45 Å
Volume 210.6 Å³ per formula unit, formation energy -1.256 eV/atom

---

### K2SbCl5
Space group P2_1/c (No. 14), 32 atoms in the conventional cell
Cell: a = 8.779 Å, b = 12.262 Å, c = 8.789 Å, β = 110.78 °
K ×4; neighbours 9 Cl at 3.11–3.53 Å
K ×4; neighbours 8 Cl at 3.09–3.89 Å
Sb ×4; neighbours 5 Cl at 2.39–2.78 Å
Cl ×4; neighbours 1 Sb at 2.39 Å, 3 K at 3.17–3.53 Å
Cl ×4; neighbours 1 Sb at 2.50 Å, 3 K at 3.22–3.26 Å
Cl ×4; neighbours 1 Sb at 2.78 Å, 4 K at 3.15–3.22 Å
Cl ×4; neighbours 1 Sb at 2.62 Å, 3 K at 3.09–3.22 Å
Cl ×4; neighbours 1 Sb at 2.61 Å, 4 K at 3.13–3.89 Å
Volume 221.1 Å³ per formula unit, formation energy -1.662 eV/atom

---

### K3SbCl6
Space group Fm-3m (No. 225), 40 atoms in the conventional cell
Cell: a = 10.996 Å
K ×8; neighbours 12 Cl at 3.89 Å
K ×4; neighbours 6 Cl at 2.89 Å
Sb ×4; neighbours 6 Cl at 2.61 Å
Cl ×24; neighbours 1 Sb at 2.61 Å, 5 K at 2.89–3.89 Å
Volume 332.4 Å³ per formula unit, formation energy -1.659 eV/atom
Same arrangement of atoms: Rb3DyF6, Rb3LuCl6, Na3AlCl6, K3YbF6

---

### K3ScCl6
Space group P2_1/c (No. 14), 40 atoms in the conventional cell
Cell: a = 12.690 Å, b = 7.529 Å, c = 12.132 Å, β = 109.84 °
K ×4; neighbours 8 Cl at 3.13–3.87 Å
K ×4; neighbours 8 Cl at 3.07–3.48 Å
K ×4; neighbours 8 Cl at 2.96–3.61 Å
Sc ×2; neighbours 6 Cl at 2.47–2.50 Å
Sc ×2; neighbours 6 Cl at 2.46–2.53 Å
Cl ×4; neighbours 1 Sc at 2.49 Å, 4 K at 3.06–3.48 Å
Cl ×4; neighbours 1 Sc at 2.53 Å, 4 K at 3.08–3.52 Å
Cl ×4; neighbours 1 Sc at 2.46 Å, 4 K at 2.96–3.87 Å
Cl ×4; neighbours 1 Sc at 2.50 Å, 4 K at 3.08–3.23 Å
Cl ×4; neighbours 1 Sc at 2.47 Å, 4 K at 3.07–3.61 Å
Cl ×4; neighbours 1 Sc at 2.46 Å, 4 K at 3.23–3.39 Å
Volume 272.6 Å³ per formula unit, formation energy -2.402 eV/atom

---

### K3SmCl6
Space group Fm-3m (No. 225), 40 atoms in the conventional cell
Cell: a = 11.108 Å
K ×8; neighbours 12 Cl at 3.93 Å
K ×4; neighbours 6 Cl at 2.90 Å
Sm ×4; neighbours 6 Cl at 2.66 Å
Cl ×24; neighbours 1 Sm at 2.66 Å, 5 K at 2.90–3.93 Å
Volume 342.7 Å³ per formula unit, formation energy -2.333 eV/atom
Same arrangement of atoms: K3RhF6, K3IrF6, Rb3TmF6, K3DyF6

---

### KSm2Cl7
Space group P2_1/c (No. 14), 40 atoms in the conventional cell
Cell: a = 6.960 Å, b = 12.809 Å, c = 12.488 Å, β = 91.94 °
K ×4; neighbours 10 Cl at 3.14–3.99 Å
Sm ×4; neighbours 7 Cl at 2.72–2.79 Å
Sm ×4; neighbours 7 Cl at 2.71–2.79 Å
Cl ×4; neighbours 2 Sm at 2.75 Å, 2 K at 3.25–3.99 Å
Cl ×4; neighbours 2 Sm at 2.79 Å, 2 K at 3.27–3.91 Å
Cl ×4; neighbours 2 Sm at 2.73 Å, 1 K at 3.52 Å
Cl ×4; neighbours 2 Sm at 2.73 Å, 1 K at 3.27 Å
Cl ×4; neighbours 2 Sm at 2.72–2.75 Å, 1 K at 3.14 Å
Cl ×4; neighbours 2 Sm at 2.78 Å, 2 K at 3.19–3.75 Å
Cl ×4; neighbours 2 Sm at 2.71–2.76 Å, 1 K at 3.15 Å
Volume 278.2 Å³ per formula unit, formation energy -2.580 eV/atom